## Average Na voltages between lowest structures, 0 K (calculated, machine-learned potential, ±0.12 V)

| composition without Na | step | Na per unit of it | voltage against Na metal (V) |
| --- | --- | --- | --- |
| SnP | SnP to NaSnP | 0 to 1 | 1.04 |